# Relaxed crystal structures (computed, from a machine-learned potential, ±1.2 kcal/mol per atom)

LiCrPO5
Space group P2_1 (No. 4), 64 atoms in the conventional cell
Cell: a = 8.457 Å, b = 10.005 Å, c = 8.865 Å, β = 90.27 °
Li ×2 at 0.7074 0.9638 0.7172; neighbours 4 O at 1.93–2.43 Å
Li ×2 at 0.4691 0.1234 0.3300; neighbours 4 O at 1.96–2.24 Å
Li ×2 at 0.1818 0.0425 0.9742; neighbours 3 O at 1.93–2.11 Å
Li ×2 at 0.9463 0.3726 0.6727; neighbours 4 O at 2.00–2.43 Å
Cr ×2 at 0.6068 0.6021 0.3318; neighbours 6 O at 1.73–2.05 Å
Cr ×2 at 0.5986 0.8928 0.1520; neighbours 6 O at 1.70–2.11 Å
Cr ×2 at 0.1010 0.8858 0.6560; neighbours 6 O at 1.70–1.99 Å
Cr ×2 at 0.1024 0.6003 0.8444; neighbours 6 O at 1.70–2.06 Å
P ×2 at 0.6026 0.1558 0.9617; neighbours 4 O at 1.52–1.55 Å
P ×2 at 0.5888 0.3576 0.5377; neighbours 4 O at 1.52–1.54 Å
P ×2 at 0.1062 0.3497 0.0485; neighbours 4 O at 1.52–1.55 Å
P ×2 at 0.0941 0.1379 0.4607; neighbours 4 O at 1.52–1.54 Å
O ×2 at 0.7509 0.0154 0.2442; neighbours 2 Cr at 1.70–1.95 Å
O ×2 at 0.7558 0.5150 0.2412; neighbours 2 Cr at 1.73–1.99 Å, 1 Li at 2.00 Å
O ×2 at 0.7257 0.6331 0.5166; neighbours 1 P at 1.54 Å, 1 Cr at 1.94 Å, 1 Li at 2.14 Å
O ×2 at 0.7165 0.8727 0.9711; neighbours 1 P at 1.53 Å, 1 Cr at 1.90 Å, 1 Li at 2.43 Å
O ×2 at 0.6853 0.7614 0.2421; neighbours 2 Cr at 1.70–1.90 Å
O ×2 at 0.5638 0.0904 0.8073; neighbours 1 P at 1.55 Å, 1 Cr at 1.90 Å, 1 Li at 1.93 Å
O ×2 at 0.5482 0.4288 0.6856; neighbours 1 P at 1.53 Å, 1 Cr at 1.94 Å, 1 Li at 1.96 Å
O ×2 at 0.5665 0.3047 0.9567; neighbours 1 P at 1.52 Å, 1 Cr at 1.91 Å
O ×2 at 0.4893 0.5812 0.9147; neighbours 1 P at 1.54 Å, 1 Cr at 2.11 Å, 1 Li at 2.24 Å
O ×2 at 0.4578 0.7110 0.4658; neighbours 1 P at 1.52 Å, 1 Cr at 2.05 Å, 1 Li at 2.10 Å
O ×2 at 0.4929 0.9343 0.5920; neighbours 1 P at 1.54 Å, 1 Cr at 2.00 Å, 1 Li at 2.14 Å
O ×2 at 0.2305 0.8679 0.4778; neighbours 1 P at 1.54 Å, 1 Cr at 1.93 Å, 1 Li at 2.00 Å
O ×2 at 0.2186 0.6386 0.0207; neighbours 1 P at 1.53 Å, 1 Cr at 1.88 Å
O ×2 at 0.1828 0.7592 0.7569; neighbours 2 Cr at 1.70–1.90 Å
O ×2 at 0.0758 0.4052 0.2074; neighbours 1 P at 1.54 Å, 1 Cr at 1.94 Å, 1 Li at 2.03 Å
O ×2 at 0.0635 0.0772 0.3031; neighbours 1 P at 1.54 Å, 1 Cr at 1.93 Å, 1 Li at 2.06 Å
O ×2 at 0.0698 0.2011 0.0371; neighbours 1 P at 1.52 Å, 1 Li at 1.93 Å, 1 Cr at 2.06 Å
O ×2 at 0.9937 0.9310 0.0670; neighbours 1 P at 1.55 Å, 1 Cr at 2.04 Å, 2 Li at 2.11–2.43 Å
O ×2 at 0.9578 0.7840 0.5263; neighbours 1 P at 1.53 Å, 1 Cr at 1.95 Å, 1 Li at 2.14 Å
O ×2 at 0.9932 0.5525 0.4249; neighbours 1 P at 1.52 Å, 1 Cr at 1.98 Å
Volume 93.8 Å³ per formula unit, formation energy -429 kcal/mol

InPb4Te5
Space group I4/mmm (No. 139), 20 atoms in the conventional cell
Cell: a = 4.507 Å, c = 31.933 Å
In ×2 at 0.0000 0.0000 0.0000; neighbours 6 Te at 3.11–3.19 Å
Te ×2 at 0.5000 0.5000 0.0000; neighbours 4 In at 3.19 Å, 2 Pb at 3.20 Å
Te ×4 at 0.5000 0.5000 0.2007; neighbours 6 Pb at 3.19–3.22 Å
Te ×4 at 0.0000 0.0000 0.0975; neighbours 1 In at 3.11 Å, 5 Pb at 3.19–3.23 Å
Pb ×4 at 0.0000 0.0000 0.3997; neighbours 6 Te at 3.19–3.21 Å
Pb ×4 at 0.5000 0.5000 0.3014; neighbours 6 Te at 3.19–3.23 Å
Volume 324.3 Å³ per formula unit, formation energy -78 kcal/mol

Sm2Fe12Co3Ga2C
Space group C2/m (No. 12), 40 atoms in the conventional cell
Cell: a = 9.744 Å, b = 8.583 Å, c = 6.475 Å, β = 99.32 °
Sm ×4 at 0.8453 0.5000 0.6469; neighbours 1 C at 2.53 Å, 15 Fe at 3.01–3.27 Å, 1 Ga at 3.07 Å, 3 Co at 3.35–3.37 Å, 3 Sm at 3.82–4.93 Å
Ga ×4 at 0.6039 0.5000 0.8983; neighbours 1 Ga at 2.59 Å, 3 Co at 2.60 Å, 9 Fe at 2.63–2.87 Å, 1 Sm at 3.07 Å
Fe ×4 at 0.1553 0.5000 0.8490; neighbours 1 C at 1.93 Å, 2 Co at 2.47 Å, 6 Fe at 2.52–2.68 Å, 1 Ga at 2.63 Å, 3 Sm at 3.09–3.27 Å
Fe ×8 at 0.9066 0.2473 0.3430; neighbours 2 Co at 2.46–2.48 Å, 6 Fe at 2.50–2.64 Å, 1 Ga at 2.63 Å, 3 Sm at 3.05–3.25 Å
Fe ×4 at 0.0000 0.2833 0.0000; neighbours 1 C at 1.86 Å, 2 Co at 2.45 Å, 6 Fe at 2.49–2.68 Å, 2 Ga at 2.75 Å, 2 Sm at 3.14 Å
Fe ×8 at 0.6488 0.3527 0.2952; neighbours 2 Co at 2.45 Å, 7 Fe at 2.49–3.51 Å, 2 Ga at 2.83–2.87 Å, 2 Sm at 3.01–3.05 Å
Co ×2 at 0.5000 0.5000 0.5000; neighbours 8 Fe at 2.46 Å, 2 Ga at 2.61 Å, 2 Sm at 3.35 Å
Co ×4 at 0.7500 0.7500 0.0000; neighbours 8 Fe at 2.45–2.48 Å, 2 Ga at 2.60 Å, 2 Sm at 3.37 Å
C ×2 at 0.0000 0.5000 0.0000; neighbours 4 Fe at 1.86–1.93 Å, 2 Sm at 2.53 Å
Volume 267.2 Å³ per formula unit, formation energy -37 kcal/mol

MgFe4V2O8
Space group P-1 (No. 2), 15 atoms in the conventional cell
Cell: a = 5.878 Å, b = 5.914 Å, c = 5.982 Å, α = 95.90 °, β = 111.69 °, γ = 119.63 °
Mg ×1 at 0.0000 0.0000 0.0000; neighbours 6 O at 2.03–2.15 Å
V ×1 at 0.5000 0.5000 0.0000; neighbours 6 O at 2.01–2.07 Å
V ×1 at 0.5000 0.0000 0.0000; neighbours 6 O at 1.96–2.10 Å
Fe ×2 at 0.7379 0.8091 0.5161; neighbours 5 O at 1.91–2.42 Å
Fe ×1 at 0.0000 0.5000 0.5000; neighbours 6 O at 1.96–2.44 Å
Fe ×1 at 0.0000 0.5000 0.0000; neighbours 6 O at 1.97–2.24 Å
O ×2 at 0.4624 0.2509 0.2219; neighbours 2 V at 2.04–2.07 Å, 1 Mg at 2.07 Å, 2 Fe at 2.24–2.44 Å
O ×2 at 0.5590 0.2538 0.8068; neighbours 2 Fe at 1.91–1.97 Å, 2 V at 1.96–2.01 Å
O ×2 at 0.9422 0.7589 0.2449; neighbours 1 V at 2.01 Å, 1 Mg at 2.15 Å, 4 Fe at 2.15–2.42 Å
O ×2 at 0.9673 0.2449 0.2327; neighbours 3 Fe at 1.96–2.14 Å, 1 Mg at 2.03 Å, 1 V at 2.10 Å
Volume 157.1 Å³ per formula unit, formation energy -656 kcal/mol

HfAu2Ga
Space group I4/mmm (No. 139), 8 atoms in the conventional cell
Cell: a = 4.316 Å, c = 7.457 Å
Hf ×2 at 0.5000 0.5000 0.0000; neighbours 8 Au at 2.85 Å, 4 Ga at 3.05 Å, 4 Hf at 4.32 Å
Ga ×2 at 0.0000 0.0000 0.0000; neighbours 8 Au at 2.85 Å, 4 Hf at 3.05 Å
Au ×4 at 0.0000 0.5000 0.2500; neighbours 4 Ga at 2.85 Å, 4 Hf at 2.85 Å, 4 Au at 3.05 Å
Volume 69.5 Å³ per formula unit, formation energy -39 kcal/mol

Y2HfO5
Space group Pnma (No. 62), 32 atoms in the conventional cell
Cell: a = 10.567 Å, b = 3.715 Å, c = 11.447 Å
Y ×4 at 0.1292 0.2500 0.2272; neighbours 7 O at 2.27–2.38 Å
Y ×4 at 0.1300 0.2500 0.5615; neighbours 7 O at 2.31–2.39 Å
Hf ×4 at 0.1616 0.2500 0.8917; neighbours 5 O at 1.94–2.03 Å
O ×4 at 0.9993 0.7500 0.6058; neighbours 4 Y at 2.34–2.37 Å
O ×4 at 0.9830 0.2500 0.8512; neighbours 1 Hf at 1.94 Å, 2 Y at 2.38 Å
O ×4 at 0.2358 0.2500 0.0552; neighbours 1 Hf at 2.03 Å, 3 Y at 2.27–2.34 Å
O ×4 at 0.2367 0.7500 0.8929; neighbours 2 Hf at 2.02 Å, 2 Y at 2.37–2.39 Å
O ×4 at 0.2572 0.7500 0.2339; neighbours 1 Hf at 2.00 Å, 3 Y at 2.30 Å
Volume 112.3 Å³ per formula unit, formation energy -718 kcal/mol